## Relaxed crystal structure (calculated, from a machine-learned potential, ±0.7 kcal/mol per atom)

Li4Co2Ni3SnP6O24
Space group P1 (No. 1), 40 atoms in the conventional cell
Cell: a = 8.153 Å, b = 8.415 Å, c = 8.457 Å, α = 60.40 °, β = 88.64 °, γ = 61.91 °
Li ×1 at 0.2328 0.8970 0.3687; neighbours 5 O at 1.95–2.24 Å
Li ×1 at 0.8158 0.1325 0.5986; neighbours 4 O at 1.93–2.15 Å
Li ×1 at 0.7511 0.5184 0.8957; neighbours 4 O at 1.92–2.00 Å
Li ×1 at 0.8129 0.8111 0.2844; neighbours 4 O at 1.89–2.21 Å
Co ×1 at 0.0717 0.8734 0.0345; neighbours 5 O at 1.98–2.36 Å
Co ×1 at 0.4841 0.0217 0.4869; neighbours 6 O at 2.04–2.47 Å
Ni ×1 at 0.4562 0.7119 0.1447; neighbours 6 O at 2.00–2.23 Å
Ni ×1 at 0.0459 0.3254 0.3212; neighbours 5 O at 1.97–2.16 Å
Ni ×1 at 0.9498 0.6872 0.6681; neighbours 5 O at 1.97–2.17 Å
Sn ×1 at 0.5524 0.2812 0.8614; neighbours 6 O at 1.96–2.10 Å
P ×1 at 0.7812 0.7991 0.9647; neighbours 4 O at 1.50–1.61 Å
P ×1 at 0.7421 0.2228 0.2424; neighbours 4 O at 1.52–1.59 Å
P ×1 at 0.6991 0.5526 0.5287; neighbours 4 O at 1.50–1.57 Å
P ×1 at 0.2715 0.4667 0.4595; neighbours 4 O at 1.53 Å
P ×1 at 0.2545 0.7804 0.7557; neighbours 4 O at 1.52 Å
P ×1 at 0.2088 0.2027 0.0359; neighbours 4 O at 1.52–1.55 Å
O ×1 at 0.8551 0.3927 0.4908; neighbours 1 P at 1.52 Å, 1 Li at 2.10 Å, 1 Ni at 2.16 Å
O ×1 at 0.9848 0.6213 0.0955; neighbours 1 P at 1.53 Å, 1 Ni at 2.07 Å, 1 Co at 2.36 Å
O ×1 at 0.2841 0.5969 0.2587; neighbours 1 P at 1.53 Å, 1 Co at 2.00 Å, 1 Ni at 2.03 Å
O ×1 at 0.9530 0.1463 0.3080; neighbours 1 P at 1.53 Å, 1 Ni at 2.03 Å, 1 Li at 2.09 Å
O ×1 at 0.4625 0.3500 0.6050; neighbours 1 P at 1.54 Å, 1 Sn at 2.00 Å
O ×1 at 0.2536 0.2841 0.4790; neighbours 1 P at 1.54 Å, 1 Ni at 1.97 Å, 1 Co at 2.09 Å
O ×1 at 0.2666 0.8486 0.8901; neighbours 1 P at 1.53 Å, 1 Co at 1.98 Å, 1 Ni at 2.09 Å
O ×1 at 0.3306 0.8764 0.5899; neighbours 1 P at 1.52 Å, 1 Li at 1.95 Å, 1 Co at 2.04 Å
O ×1 at 0.6444 0.8082 0.0867; neighbours 1 P at 1.50 Å, 1 Ni at 2.00 Å, 1 Li at 2.21 Å
O ×1 at 0.2661 0.1823 0.2208; neighbours 1 P at 1.55 Å, 1 Ni at 2.07 Å, 1 Co at 2.23 Å, 1 Li at 2.24 Å
O ×1 at 0.7920 0.0110 0.8837; neighbours 1 P at 1.61 Å, 1 Co at 2.09 Å, 1 Sn at 2.10 Å, 1 Li at 2.15 Å
O ×1 at 0.6333 0.4660 0.1122; neighbours 1 P at 1.52 Å, 1 Li at 2.00 Å, 1 Ni at 2.04 Å
O ×1 at 0.3661 0.5350 0.8627; neighbours 1 P at 1.53 Å, 1 Sn at 1.96 Å
O ×1 at 0.1912 0.0067 0.0956; neighbours 1 P at 1.55 Å, 1 Li at 1.98 Å, 1 Co at 2.02 Å, 1 Ni at 2.23 Å
O ×1 at 0.7234 0.7979 0.7951; neighbours 1 P at 1.53 Å, 1 Li at 1.96 Å, 1 Ni at 2.17 Å, 1 Co at 2.47 Å
O ×1 at 0.3667 0.1881 0.9338; neighbours 1 P at 1.52 Å, 1 Sn at 1.97 Å
O ×1 at 0.6679 0.1326 0.4139; neighbours 1 P at 1.53 Å, 1 Li at 2.00 Å, 1 Co at 2.05 Å
O ×1 at 0.7298 0.1248 0.1270; neighbours 1 P at 1.59 Å, 1 Li at 2.02 Å, 1 Sn at 2.08 Å
O ×1 at 0.7347 0.7276 0.5103; neighbours 1 P at 1.57 Å, 1 Li at 1.89 Å, 1 Ni at 2.02 Å, 1 Co at 2.26 Å
O ×1 at 0.5040 0.6776 0.3936; neighbours 1 P at 1.50 Å, 1 Ni at 2.00 Å, 1 Li at 2.03 Å
O ×1 at 0.0435 0.8542 0.6915; neighbours 1 P at 1.53 Å, 1 Li at 1.93 Å, 1 Ni at 1.97 Å
O ×1 at 0.7003 0.4278 0.7407; neighbours 1 P at 1.56 Å, 1 Li at 1.94 Å, 1 Sn at 2.03 Å
O ×1 at 0.0188 0.4093 0.9023; neighbours 1 P at 1.52 Å, 1 Li at 1.92 Å, 1 Ni at 1.99 Å
O ×1 at 0.0977 0.6274 0.4849; neighbours 1 P at 1.53 Å, 1 Ni at 2.05 Å, 1 Li at 2.21 Å
Volume 428.2 Å³ per formula unit, formation energy -2031 kcal/mol